# Crystal structures (computed, machine-learned potential, ±0.7 kcal/mol per atom)

NClO
Space group P2_1/c (No. 14), 12 atoms in the conventional cell
Cell: a = 5.566 Å, b = 6.415 Å, c = 7.906 Å, β = 123.91 °
N ×4 at 0.2668 0.2038 0.8347
Cl ×4 at 0.3115 0.6619 0.6046
O ×4 at 0.2488 0.3483 0.9039
Volume 58.6 Å³ per formula unit, formation energy 3 kcal/mol

---

Na8Mg3SnP6O24
Space group P3 (No. 143), 126 atoms in the conventional cell
Cell: a = 8.898 Å, c = 21.361 Å
Na ×3 at 0.6362 0.9994 0.2543
Na ×3 at 0.6489 0.6418 0.7376
Na ×3 at 0.2949 0.3321 0.5808
Na ×3 at 0.3015 0.9652 0.0960
Na ×3 at 0.9755 0.6785 0.9164
Na ×3 at 0.9828 0.3083 0.4033
Na ×1 at 0.0000 0.0000 0.4977
Na ×1 at 0.0000 0.0000 0.0034
Na ×1 at 0.6667 0.3333 0.8284
Na ×1 at 0.6667 0.3333 0.3279
Na ×1 at 0.3333 0.6667 0.1708
Na ×1 at 0.3333 0.6667 0.6611
Mg ×1 at 0.0000 0.0000 0.3501
Mg ×1 at 0.0000 0.0000 0.8515
Mg ×1 at 0.0000 0.0000 0.6475
Mg ×1 at 0.0000 0.0000 0.1504
Mg ×1 at 0.6667 0.3333 0.6854
Mg ×1 at 0.6667 0.3333 0.1877
Mg ×1 at 0.3333 0.6667 0.0229
Mg ×1 at 0.3333 0.6667 0.5177
Mg ×1 at 0.3333 0.6667 0.3145
Sn ×1 at 0.6667 0.3333 0.9832
Sn ×1 at 0.6667 0.3333 0.4808
Sn ×1 at 0.3333 0.6667 0.8150
P ×3 at 0.2971 0.9987 0.2497
P ×3 at 0.2963 0.2993 0.7524
P ×3 at 0.9630 0.3314 0.5850
P ×3 at 0.9642 0.6325 0.0833
P ×3 at 0.6290 0.6630 0.9188
P ×3 at 0.6312 0.9657 0.4190
O ×3 at 0.2050 0.0112 0.3080
O ×3 at 0.2074 0.2053 0.8124
O ×3 at 0.7878 0.9744 0.6950
O ×3 at 0.7915 0.8064 0.1909
O ×3 at 0.8676 0.3417 0.6421
O ×3 at 0.8627 0.5177 0.1369
O ×3 at 0.4551 0.3195 0.0197
O ×3 at 0.4606 0.1437 0.5251
O ×3 at 0.5317 0.6700 0.9747
O ×3 at 0.5421 0.8710 0.4788
O ×3 at 0.1216 0.6431 0.3616
O ×3 at 0.1197 0.4785 0.8580
O ×3 at 0.0115 0.8241 0.4166
O ×3 at 0.0133 0.1910 0.9158
O ×3 at 0.9787 0.1682 0.5844
O ×3 at 0.9780 0.8097 0.0819
O ×3 at 0.6781 0.1561 0.7501
O ×3 at 0.6830 0.5213 0.2490
O ×3 at 0.6475 0.4972 0.9167
O ×3 at 0.6527 0.1534 0.4183
O ×3 at 0.3500 0.4937 0.0820
O ×3 at 0.3519 0.8578 0.5835
O ×3 at 0.3168 0.8368 0.2513
O ×3 at 0.3178 0.4869 0.7520
Volume 488.3 Å³ per formula unit, formation energy -2569 kcal/mol